# Crystal structures (calculated, ±5 kJ/mol per atom)

K2Ca2C3O9
Space group R3 (No. 146), 96 atoms in the conventional cell
Cell: a = 12.964 Å, c = 8.552 Å
K ×3 at 0.0000 0.0000 0.1300
K ×9 at 0.8976 0.6495 0.5477
Ca ×9 at 0.7269 0.7909 0.7666
Ca ×3 at 0.0000 0.0000 0.5527
C ×9 at 0.8070 0.8064 0.3883
C ×9 at 0.2797 0.4740 0.5407
O ×9 at 0.1615 0.0955 0.7353
O ×9 at 0.5431 0.7440 0.6442
O ×9 at 0.5381 0.9076 0.5734
O ×9 at 0.9158 0.8369 0.3632
O ×9 at 0.7802 0.8548 0.5004
O ×9 at 0.7232 0.7289 0.2999
Volume 207.5 Å³ per formula unit, formation energy -3607 kJ/mol

Ag6MgMo10O33
Space group P1 (No. 1), 50 atoms in the conventional cell
Cell: a = 7.512 Å, b = 8.845 Å, c = 11.224 Å, α = 71.37 °, β = 76.91 °, γ = 74.88 °
Mg ×1 at 0.4215 0.6246 0.3213
Ag ×1 at 0.3422 0.0264 0.2541
Ag ×1 at 0.6465 0.9791 0.7526
Ag ×1 at 0.2683 0.3960 0.1699
Ag ×1 at 0.7430 0.5865 0.8578
Ag ×1 at 0.7424 0.4211 0.1670
Ag ×1 at 0.5589 0.4134 0.7040
Mo ×1 at 0.4454 0.2226 0.4703
Mo ×1 at 0.5394 0.7965 0.5415
Mo ×1 at 0.9418 0.2366 0.4576
Mo ×1 at 0.0500 0.7733 0.5497
Mo ×1 at 0.8202 0.7976 0.0795
Mo ×1 at 0.1620 0.2039 0.9344
Mo ×1 at 0.7253 0.1768 0.9882
Mo ×1 at 0.2535 0.8085 0.0267
Mo ×1 at 0.8185 0.0026 0.3230
Mo ×1 at 0.1709 0.9995 0.6890
O ×1 at 0.9808 0.9863 0.0112
O ×1 at 0.0672 0.6744 0.0820
O ×1 at 0.9087 0.3149 0.9335
O ×1 at 0.6329 0.9899 0.0931
O ×1 at 0.3366 0.0020 0.9297
O ×1 at 0.5367 0.3226 0.0250
O ×1 at 0.4401 0.6684 0.9834
O ×1 at 0.6743 0.6671 0.1853
O ×1 at 0.2817 0.3489 0.8419
O ×1 at 0.1821 0.1963 0.0870
O ×1 at 0.7900 0.7965 0.9323
O ×1 at 0.2897 0.8003 0.1782
O ×1 at 0.7011 0.1668 0.8417
O ×1 at 0.7987 0.1628 0.1810
O ×1 at 0.1843 0.8381 0.8248
O ×1 at 0.8700 0.8387 0.2603
O ×1 at 0.1167 0.1634 0.7540
O ×1 at 0.4384 0.3983 0.3172
O ×1 at 0.5671 0.6692 0.6960
O ×1 at 0.9877 0.3648 0.3061
O ×1 at 0.0016 0.6394 0.6943
O ×1 at 0.0365 0.0038 0.3747
O ×1 at 0.9546 0.0030 0.6268
O ×1 at 0.5457 0.0183 0.3831
O ×1 at 0.4398 0.9987 0.6267
O ×1 at 0.1767 0.6564 0.4490
O ×1 at 0.8362 0.3619 0.5519
O ×1 at 0.5465 0.6902 0.4313
O ×1 at 0.4251 0.3256 0.5778
O ×1 at 0.7283 0.1766 0.4367
O ×1 at 0.2617 0.8374 0.5702
O ×1 at 0.8026 0.8326 0.5075
O ×1 at 0.1935 0.1762 0.4921
Volume 673.8 Å³ per formula unit, formation energy -8114 kJ/mol

ZrNi4P2
Space group P4_2/mnm (No. 136), 14 atoms in the conventional cell
Cell: a = 6.908 Å, c = 3.558 Å
Zr ×2 at 0.0000 0.0000 0.5000
Ni ×8 at 0.6654 0.9152 0.0000
P ×4 at 0.2190 0.7810 0.0000
Volume 84.9 Å³ per formula unit, formation energy -584 kJ/mol

CaSi8O16
Space group Cm (No. 8), 50 atoms in the conventional cell
Cell: a = 10.136 Å, b = 13.770 Å, c = 6.659 Å, β = 111.53 °
Ca ×2 at 0.5258 0.0000 0.6358
Si ×4 at 0.6786 0.6147 0.8136
Si ×4 at 0.3882 0.6142 0.8644
Si ×4 at 0.3646 0.7636 0.2019
Si ×4 at 0.6814 0.7718 0.4904
O ×4 at 0.7442 0.8609 0.6599
O ×4 at 0.7958 0.3516 0.0394
O ×4 at 0.8897 0.8294 0.0749
O ×4 at 0.5228 0.6447 0.8066
O ×4 at 0.5161 0.7978 0.3737
O ×4 at 0.7029 0.3298 0.6172
O ×2 at 0.8883 0.0000 0.9089
O ×4 at 0.7604 0.2325 0.3228
O ×2 at 0.6855 0.5000 0.7836
Volume 432.3 Å³ per formula unit, formation energy -7126 kJ/mol

Ir2Se9Cl6
Space group I4_1/a (No. 88), 136 atoms in the conventional cell, origin choice 2
Cell: a = 12.233 Å, c = 23.534 Å
Ir ×16 at 0.6397 0.1389 0.1095
Se ×16 at 0.5323 0.1562 0.0247
Se ×16 at 0.3557 0.0825 0.0408
Se ×16 at 0.8279 0.6717 0.6283
Se ×16 at 0.9947 0.6061 0.6753
Se ×8 at 0.0000 0.7500 0.7414
Cl ×16 at 0.2659 0.6184 0.6853
Cl ×16 at 0.7903 0.1469 0.0473
Cl ×16 at 0.6306 0.9464 0.0946
Volume 440.2 Å³ per formula unit, formation energy -622 kJ/mol

Sr3Co2WO9
Space group C2/m (No. 12), 60 atoms in the conventional cell
Cell: a = 17.380 Å, b = 7.929 Å, c = 5.482 Å, β = 108.08 °
Sr ×4 at 0.5000 0.2640 0.0000
Sr ×8 at 0.6621 0.7423 0.6593
Co ×2 at 0.5000 0.0000 0.5000
Co ×4 at 0.6639 0.5000 0.1621
Co ×2 at 0.0000 0.0000 0.5000
W ×4 at 0.6667 0.0000 0.1619
O ×4 at 0.5000 0.2345 0.5000
O ×8 at 0.6691 0.7593 0.1605
O ×4 at 0.6028 0.0000 0.8124
O ×4 at 0.7647 0.5000 0.4892
O ×4 at 0.9267 0.0000 0.1756
O ×4 at 0.9270 0.5000 0.7363
O ×4 at 0.5937 0.5000 0.3455
O ×4 at 0.7621 0.0000 0.0485
Volume 179.5 Å³ per formula unit, formation energy -3515 kJ/mol

Ca5Au2
Space group C2/c (No. 15), 28 atoms in the conventional cell
Cell: a = 16.769 Å, b = 6.823 Å, c = 7.743 Å, β = 97.65 °
Ca ×8 at 0.2185 0.4178 0.8157
Ca ×4 at 0.0000 0.5787 0.2500
Ca ×8 at 0.0907 0.1089 0.4216
Au ×8 at 0.1098 0.7054 0.5809
Volume 219.5 Å³ per formula unit, formation energy -311 kJ/mol

MoW3Te4Se2S2
Space group P3m1 (No. 156), 12 atoms in the conventional cell
Cell: a = 3.360 Å, c = 34.918 Å
Te ×1 at 0.0000 0.0000 0.7100
Te ×1 at 0.3333 0.6667 0.0453
Te ×1 at 0.3333 0.6667 0.1522
Te ×1 at 0.0000 0.0000 0.6031
Mo ×1 at 0.3333 0.6667 0.2854
W ×1 at 0.0000 0.0000 0.0987
W ×1 at 0.0000 0.0000 0.4622
W ×1 at 0.3333 0.6667 0.6566
Se ×1 at 0.3333 0.6667 0.4151
Se ×1 at 0.3333 0.6667 0.5092
S ×1 at 0.0000 0.0000 0.3283
S ×1 at 0.0000 0.0000 0.2425
Volume 341.5 Å³ per formula unit, formation energy -444 kJ/mol